## Median bond lengths in relaxed crystals (computed)

- Ti(IV)–N: neighbours 4, average length, median 1.95 Å, average length, middle 80% 1.92–1.97 Å, crystals 14, example Cd4TiN4
- Ti(IV)–N: neighbours 6, average length, median 2.10 Å, average length, middle 80% 2.08–2.12 Å, crystals 5, example Na2TiN2

* * *

bond      neighbours  average length, median (Å)  average length, middle 80% (Å)  crystals  example
Ti(IV)–N  4           1.95                        1.92–1.97                       14        Sr7TiN6
Zr(IV)–N  4           2.09                        2.07–2.10                       11        Ca4ZrN4
Hf(IV)–N  4           2.07                        2.05–2.08                       8         Ba7HfN6

* * *

## Ti nitrides (±1.2 kcal/mol per atom of the compound)

| compound | N per Ti | formation energy per Ti (kcal/mol) | formation energy per N (kcal/mol) |
| --- | --- | --- | --- |
| Ti2N | 0.50 | -46 | -93 |
| Ti8N5 | 0.62 | -55 | -87 |
| Ti3N2 | 0.67 | -58 | -87 |
| TiN | 1.00 | -83 | -83 |

8 Ti2N + N2 -> 2 Ti8N5: -133 ± 50 kcal/mol, or -67 per N

* * *

## GTi3N in Pm-3m (No. 221): G = Al, In and Tl (±0.05 eV/atom)

| compound | a (Å) | volume per formula unit (Å³) | G–Ti distance (Å) | formation energy from the elements (eV/atom) |
| --- | --- | --- | --- | --- |
| AlTi3N | 4.111 | 69.5 | 2.91 | -0.958 |
| InTi3N | 4.174 | 72.7 | 2.95 | -0.939 |
| TlTi3N | 4.187 | 73.4 | 2.96 | -0.867 |

* * *

## Relaxed crystal structures (±1.2 kcal/mol per atom)

### TiN
Space group R3m (No. 160), 132 atoms in the conventional cell
Cell: a = 2.988 Å, c = 182.716 Å
Ti ×3 at 0.0000 0.0000 0.0403
Ti ×3 at 0.6667 0.3333 0.0531
Ti ×3 at 0.3333 0.6667 0.0667
Ti ×3 at 0.0000 0.0000 0.0798
Ti ×3 at 0.6667 0.3333 0.0933
Ti ×3 at 0.3333 0.6667 0.1065
Ti ×3 at 0.6667 0.3333 0.1332
Ti ×3 at 0.0000 0.0000 0.1199
Ti ×3 at 0.3333 0.6667 0.1466
Ti ×3 at 0.0000 0.0000 0.1599
Ti ×3 at 0.3333 0.6667 0.1866
Ti ×3 at 0.6667 0.3333 0.1732
Ti ×3 at 0.0000 0.0000 0.1999
Ti ×3 at 0.6667 0.3333 0.2132
Ti ×3 at 0.3333 0.6667 0.2266
Ti ×3 at 0.0000 0.0000 0.2399
Ti ×3 at 0.3333 0.6667 0.2666
Ti ×3 at 0.6667 0.3333 0.2532
Ti ×3 at 0.6667 0.3333 0.2932
Ti ×3 at 0.0000 0.0000 0.2799
Ti ×3 at 0.0000 0.0000 0.3212
Ti ×3 at 0.3333 0.6667 0.3067
N ×3 at 0.3333 0.6667 0.0464
N ×3 at 0.0000 0.0000 0.0599
N ×3 at 0.6667 0.3333 0.0732
N ×3 at 0.3333 0.6667 0.0866
N ×3 at 0.0000 0.0000 0.0999
N ×3 at 0.6667 0.3333 0.1132
N ×3 at 0.3333 0.6667 0.1266
N ×3 at 0.0000 0.0000 0.1399
N ×3 at 0.6667 0.3333 0.1532
N ×3 at 0.3333 0.6667 0.1666
N ×3 at 0.0000 0.0000 0.1799
N ×3 at 0.6667 0.3333 0.1932
N ×3 at 0.3333 0.6667 0.2066
N ×3 at 0.0000 0.0000 0.2199
N ×3 at 0.6667 0.3333 0.2332
N ×3 at 0.3333 0.6667 0.2466
N ×3 at 0.0000 0.0000 0.2599
N ×3 at 0.6667 0.3333 0.2732
N ×3 at 0.3333 0.6667 0.2865
N ×3 at 0.0000 0.0000 0.2999
N ×3 at 0.6667 0.3333 0.3128
N ×3 at 0.3333 0.6667 0.3254
Volume 21.4 Å³ per formula unit, formation energy -79 kcal/mol

### Ba2AuHg
Space group P4/mmm (No. 123), 4 atoms in the conventional cell
Cell: a = 5.690 Å, c = 4.015 Å
Ba ×2 at 0.5000 0.0000 0.0000
Hg ×1 at 0.0000 0.0000 0.5000
Au ×1 at 0.5000 0.5000 0.5000
Volume 130.0 Å³ per formula unit, formation energy -54 kcal/mol

* * *

## Crystal structures of MnTiN2 (±0.6 kcal/mol)

A) P-3m1, 39.9 Å³ per formula unit, relative energy 10.5 kcal/mol
   Ti: 6 N at 2.09 Å, 2 Mn at 2.62 Å
   Mn: 6 N at 2.22 Å, 2 Ti at 2.62 Å
   N: 3 Ti at 2.09 Å, 3 Mn at 2.22 Å

B) Pnma, 45.3 Å³ per formula unit, relative energy 0.0 kcal/mol
   Ti: 5 N at 1.95–2.11 Å
   Mn: 5 N at 2.09–2.14 Å
   N: 3 Ti at 1.95–2.11 Å, 2 Mn at 2.09 Å
   N: 2 Ti at 1.97 Å, 3 Mn at 2.11–2.14 Å

* * *

## Crystal structures of TiNF (±7 meV/atom)

1) I4_1md, 37.0 Å³ per formula unit, relative energy 123 meV/atom; a = 3.886 Å, c = 9.810 Å
   Ti (0.500, 0.500, 0.401): 3 N at 1.78–2.06 Å, 3 F at 1.94–2.54 Å
   N (0.000, 0.000, 0.082): 3 Ti at 1.78–2.06 Å
   F (0.500, 0.500, 0.142): 3 Ti at 1.94–2.54 Å

2) Pmmn, 34.3 Å³ per formula unit, relative energy 0 meV/atom; a = 3.038 Å, b = 3.935 Å, c = 5.735 Å; origin choice 2
   Ti (0.250, 0.750, 0.358): 4 N at 1.99 Å, 2 F at 2.01 Å
   N (0.250, 0.250, 0.418): 4 Ti at 1.99 Å
   F (0.750, 0.750, 0.127): 2 Ti at 2.01 Å

* * *

## Crystal structures of TiN (±1.3 kJ/mol)

A) F-43m, 23.9 Å³ per formula unit, energy above the lowest 76.0 kJ/mol; a = 4.571 Å
   Ti: 4 N at 1.98 Å
   N: 4 Ti at 1.98 Å
B) Fm-3m, 18.8 Å³ per formula unit, energy above the lowest 0.0 kJ/mol; a = 4.222 Å
   Ti: 6 N at 2.11 Å
   N: 6 Ti at 2.11 Å
C) R3m, 21.4 Å³ per formula unit, energy above the lowest 17.0 kJ/mol; a = 2.988 Å, c = 182.716 Å
   Ti: 3 to 6 N at 1.89–2.30 Å
   N: 3 to 6 Ti at 1.89–2.30 Å
D) Pm-3m, 18.0 Å³ per formula unit, energy above the lowest 181.0 kJ/mol; a = 2.620 Å
   Ti: 8 N at 2.27 Å, 6 Ti at 2.62 Å
   N: 8 Ti at 2.27 Å